# Relaxed crystal structure (calculated, ±0.05 eV/atom)

WAl2
Space group P6_422 (No. 181), 9 atoms in the conventional cell
Cell: a = 4.843 Å, c = 6.735 Å
Al ×6 at 0.8315 0.6630 0.5000; neighbours 5 W at 2.64–2.80 Å, 5 Al at 2.65–2.83 Å
W ×3 at 0.0000 0.5000 0.8333; neighbours 10 Al at 2.64–2.80 Å, 4 W at 3.30 Å
Volume 45.6 Å³ per formula unit, formation energy -0.025 eV/atom